## Crystal structures (computed, machine-learned potential, ±5 kJ/mol per atom)

Ca2Ga2H2SiO8
Space group P1 (No. 1), 30 atoms in the conventional cell
Cell: a = 7.576 Å, b = 7.698 Å, c = 7.851 Å, α = 109.54 °, β = 108.94 °, γ = 108.49 °
Ca ×1; neighbours 6 O at 2.29–2.57 Å
Ca ×1; neighbours 6 O at 2.31–2.72 Å
Ca ×1; neighbours 6 O at 2.28–2.56 Å
Ca ×1; neighbours 7 O at 2.26–2.89 Å
Ga ×1; neighbours 4 O at 1.81–1.87 Å
Ga ×1; neighbours 4 O at 1.80–1.87 Å
Ga ×1; neighbours 4 O at 1.83–1.85 Å
Ga ×1; neighbours 4 O at 1.83–1.86 Å
Si ×1; neighbours 4 O at 1.59–1.65 Å
Si ×1; neighbours 4 O at 1.61–1.72 Å
H ×1; neighbours 1 O at 0.96 Å
H ×1; neighbours 1 O at 0.97 Å
H ×1; neighbours 1 O at 0.97 Å
H ×1; neighbours 1 O at 0.96 Å
O ×1; neighbours 1 H at 0.97 Å, 1 Si at 1.72 Å, 2 Ca at 2.52–2.72 Å
O ×1; neighbours 1 Si at 1.59 Å, 2 Ca at 2.33–2.56 Å
O ×1; neighbours 1 Si at 1.61 Å, 1 Ga at 1.87 Å, 1 Ca at 2.42 Å
O ×1; neighbours 1 Si at 1.64 Å, 1 Ga at 1.85 Å, 1 Ca at 2.44 Å
O ×1; neighbours 1 Si at 1.62 Å, 1 Ga at 1.87 Å, 1 Ca at 2.34 Å
O ×1; neighbours 1 Si at 1.65 Å, 1 Ga at 1.85 Å, 2 Ca at 2.41–2.89 Å
O ×1; neighbours 1 H at 0.97 Å, 3 Ca at 2.29–2.35 Å
O ×1; neighbours 2 Ga at 1.83–1.85 Å, 1 Ca at 2.43 Å
O ×1; neighbours 1 H at 0.96 Å, 3 Ca at 2.26–2.31 Å
O ×1; neighbours 2 Ga at 1.81–1.83 Å, 1 Ca at 2.39 Å
O ×1; neighbours 2 Ga at 1.80–1.83 Å, 1 Ca at 2.31 Å
O ×1; neighbours 2 Ga at 1.83 Å, 1 Ca at 2.45 Å
O ×1; neighbours 2 Ga at 1.81–1.85 Å, 1 Ca at 2.43 Å
O ×1; neighbours 1 Si at 1.63 Å, 1 Ga at 1.85 Å, 1 Ca at 2.30 Å
O ×1; neighbours 1 Si at 1.61 Å, 1 Ga at 1.86 Å, 1 Ca at 2.57 Å
O ×1; neighbours 1 H at 0.96 Å, 3 Ca at 2.29–2.37 Å
Volume 179.3 Å³ per formula unit, formation energy -3721 kJ/mol

CsMg14YO16
Space group Pm (No. 6), 32 atoms in the conventional cell
Cell: a = 9.776 Å, b = 4.043 Å, c = 9.947 Å, β = 93.68 °
Cs ×1; neighbours 6 O at 3.08–3.70 Å
Y ×1; neighbours 7 O at 2.35–2.42 Å
Mg ×1; neighbours 6 O at 2.03–2.22 Å
Mg ×1; neighbours 5 O at 1.97–2.09 Å
Mg ×1; neighbours 5 O at 1.93–2.07 Å
Mg ×1; neighbours 4 O at 1.92–2.06 Å
Mg ×1; neighbours 5 O at 1.96–2.02 Å
Mg ×1; neighbours 6 O at 2.03–2.37 Å
Mg ×1; neighbours 5 O at 2.00–2.50 Å
Mg ×1; neighbours 5 O at 1.97–2.18 Å
Mg ×1; neighbours 5 O at 1.98–2.12 Å
Mg ×1; neighbours 5 O at 1.99–2.08 Å
Mg ×1; neighbours 5 O at 1.96–2.06 Å
Mg ×1; neighbours 5 O at 1.97–2.04 Å
Mg ×1; neighbours 5 O at 1.97–2.02 Å
Mg ×1; neighbours 6 O at 2.02–2.52 Å
O ×1; neighbours 5 Mg at 1.96–2.22 Å
O ×1; neighbours 5 Mg at 1.99–2.52 Å, 1 Cs at 3.08 Å
O ×1; neighbours 4 Mg at 1.97–2.21 Å, 1 Y at 2.39 Å
O ×1; neighbours 5 Mg at 1.99–2.09 Å
O ×1; neighbours 5 Mg at 1.93–2.50 Å, 2 Cs at 3.67 Å
O ×1; neighbours 5 Mg at 1.97–2.37 Å
O ×1; neighbours 5 Mg at 1.99–2.12 Å
O ×1; neighbours 3 Mg at 1.92–2.04 Å, 2 Y at 2.39 Å
O ×1; neighbours 2 Mg at 2.00–2.07 Å, 2 Y at 2.42 Å
O ×1; neighbours 6 Mg at 2.02–2.23 Å
O ×1; neighbours 5 Mg at 1.98–2.05 Å
O ×1; neighbours 5 Mg at 2.00–2.04 Å
O ×1; neighbours 4 Mg at 1.99–2.04 Å, 1 Y at 2.37 Å, 1 Cs at 3.70 Å
O ×1; neighbours 3 Mg at 2.06–2.19 Å, 1 Y at 2.35 Å, 1 Cs at 3.13 Å
O ×1; neighbours 5 Mg at 1.97–2.14 Å, 1 Cs at 3.51 Å
O ×1; neighbours 5 Mg at 1.97–2.12 Å
Volume 392.3 Å³ per formula unit, formation energy -9041 kJ/mol